Polymorphs of LiBaZrO3 (calculated, machine-learned potential, ±0.9 kcal/mol)

1) Amm2, 84.6 Å³ per formula unit, energy above the lowest 9.0 kcal/mol; a = 4.405 Å, b = 5.640 Å, c = 6.811 Å
   Ba (0.000, 0.000, 0.869): 7 O at 2.53–2.95 Å
   Li (0.500, 0.000, 0.117): 2 O at 1.74 Å
   Zr (0.500, 0.000, 0.501): 6 O at 2.20–2.22 Å
   O (0.500, 0.743, 0.258): 1 Li at 1.74 Å, 2 Zr at 2.20–2.22 Å, 2 Ba at 2.70 Å
   O (0.000, 0.000, 0.497): 2 Zr at 2.20 Å, 3 Ba at 2.53–2.95 Å

2) R3m, 82.1 Å³ per formula unit, energy above the lowest 0.0 kcal/mol; a = 5.767 Å, c = 8.553 Å
   Ba (0.333, 0.667, 0.587): 9 O at 2.63–3.00 Å
   Li (0.333, 0.667, 0.912): 3 O at 1.87 Å
   Zr (0.333, 0.667, 0.194): 6 O at 2.17–2.21 Å
   O (0.007, 0.503, 0.019): 1 Li at 1.87 Å, 2 Zr at 2.17–2.21 Å, 3 Ba at 2.63–3.00 Å

---

Polymorphs of Zr3Bi (±7 meV/atom)

A) I-4, 94.0 Å³ per formula unit, energy above the lowest 0 meV/atom; a = 11.419 Å, c = 5.768 Å
   Zr (0.215, 0.314, 0.483): 3 Bi at 2.93–3.11 Å, 11 Zr at 3.07–4.17 Å
   Zr (0.524, 0.645, 0.778): 4 Bi at 2.97–2.99 Å, 11 Zr at 3.15–4.17 Å
   Zr (0.894, 0.580, 0.046): 2 Bi at 2.95–3.10 Å, 12 Zr at 3.03–4.03 Å
   Bi (0.467, 0.289, 0.279): 9 Zr at 2.93–3.11 Å
B) Cmcm, 89.4 Å³ per formula unit, energy above the lowest 59 meV/atom; a = 6.692 Å, b = 10.331 Å, c = 5.171 Å
   Zr (0.267, 0.401, 0.750): 10 Zr at 2.97–4.06 Å, 4 Bi at 3.02–3.14 Å
   Zr (0.500, 0.131, 0.750): 10 Zr at 2.97–3.75 Å, 4 Bi at 3.33–3.36 Å
   Bi (0.500, 0.335, 0.250): 12 Zr at 3.02–3.36 Å

---

Crystal structure (±0.7 kcal/mol per atom)

### KMnBiZrO6
Space group R3m (No. 160), 30 atoms in the conventional cell
Cell: a = 5.549 Å, c = 14.211 Å
K ×3 at 0.0000 0.0000 0.2459; neighbours 12 O at 2.78–2.94 Å
Zr ×3 at 0.3333 0.6667 0.1571; neighbours 6 O at 1.98–2.21 Å
Mn ×3 at 0.0000 0.0000 0.0055; neighbours 6 O at 1.88–1.93 Å
Bi ×3 at 0.6667 0.3333 0.0421; neighbours 9 O at 2.20–2.84 Å
O ×9 at 0.1587 0.8413 0.0828; neighbours 1 Mn at 1.88 Å, 1 Zr at 1.98 Å, 2 K at 2.78–2.94 Å, 2 Bi at 2.84 Å
O ×9 at 0.4967 0.5033 0.2671; neighbours 1 Mn at 1.93 Å, 1 Bi at 2.20 Å, 1 Zr at 2.21 Å, 2 K at 2.79 Å
Volume 126.3 Å³ per formula unit, formation energy -521 kcal/mol

---

Polymorphs of Bi2Zr2O7 (±1.7 kcal/mol)

a) P2_1, 156.0 Å³ per formula unit, relative energy 0.0 kcal/mol
   Zr: 6 O at 2.03–2.23 Å
   Bi: 5 to 8 O at 2.10–2.92 Å
   O: 1 to 2 Zr at 2.03–2.23 Å, 1 to 3 Bi at 2.10–2.92 Å

b) Fd-3m, 151.7 Å³ per formula unit, relative energy 3.8 kcal/mol
   Zr: 6 O at 2.09 Å
   Bi: 8 O at 2.31–2.59 Å
   O: 0 to 2 Zr at 2.09 Å, 2 to 4 Bi at 2.31–2.59 Å

---

Polymorphs of BiZr3F15 (±7 meV/atom)

a) C2/c, 254.3 Å³ per formula unit, energy above the lowest 3 meV/atom
   Zr: 6 to 8 F at 1.98–2.34 Å
   Bi: 8 F at 2.29–2.35 Å
   F: 1 to 2 Zr at 1.98–2.34 Å, 0 to 1 Bi at 2.29–2.35 Å

b) P-1, 253.8 Å³ per formula unit, energy above the lowest 0 meV/atom
   Zr: 6 to 8 F at 1.98–2.33 Å
   Bi: 8 F at 2.26–2.39 Å
   F: 1 to 2 Zr at 1.98–2.33 Å, 0 to 1 Bi at 2.26–2.39 Å

---

Polymorphs of BiZrO4 (±4 kJ/mol)

1) P-1, 77.4 Å³ per formula unit, relative energy 0.0 kJ/mol; a = 5.315 Å, b = 7.646 Å, c = 7.686 Å, α = 87.0 °, β = 87.9 °, γ = 83.5 °
   Zr: 7 O at 2.05–2.42 Å
   Bi: 6 to 7 O at 2.04–2.57 Å
   O: 1 to 3 Bi at 2.04–2.57 Å, 1 to 3 Zr at 2.05–2.42 Å
2) C2, 74.3 Å³ per formula unit, relative energy 23.6 kJ/mol; a = 7.161 Å, b = 10.751 Å, c = 5.196 Å, β = 132.0 °
   Zr: 8 O at 2.01–2.69 Å
   Bi: 6 to 8 O at 2.03–2.57 Å
   O: 2 Zr at 2.01–2.69 Å, 1 to 2 Bi at 2.03–2.57 Å

---

Crystal structures (±0.05 eV per atom)

Zr6CoBi2
Space group P-62m (No. 189), 9 atoms in the conventional cell
Cell: a = 7.843 Å, c = 3.645 Å
Zr ×3 at 0.0000 0.7621 0.5000
Zr ×3 at 0.0000 0.3959 0.0000
Co ×1 at 0.0000 0.0000 0.0000
Bi ×2 at 0.6667 0.3333 0.5000
Volume 194.2 Å³ per formula unit, formation energy -4.23 eV per formula unit

MgCuPr2O4
Space group Pmm2 (No. 25), 8 atoms in the conventional cell
Cell: a = 3.343 Å, b = 3.579 Å, c = 9.118 Å
Pr ×1 at 0.0000 0.5000 0.3417
Pr ×1 at 0.5000 0.0000 0.6574
Mg ×1 at 0.0000 0.5000 0.9539
Cu ×1 at 0.5000 0.0000 0.1288
O ×1 at 0.0000 0.5000 0.5967
O ×1 at 0.5000 0.0000 0.3879
O ×1 at 0.5000 0.5000 0.0845
O ×1 at 0.0000 0.0000 0.8491
Volume 109.1 Å³ per formula unit, formation energy -21.40 eV per formula unit

Mg5Si9
Space group P1 (No. 1), 28 atoms in the conventional cell
Cell: a = 6.061 Å, b = 7.800 Å, c = 12.046 Å, α = 87.63 °, β = 78.72 °, γ = 71.16 °
Mg ×1 at 0.4153 0.1373 0.7056
Mg ×1 at 0.3504 0.8867 0.4642
Mg ×1 at 0.5110 0.4062 0.5308
Mg ×1 at 0.6522 0.5634 0.2930
Mg ×1 at 0.0746 0.2888 0.4972
Mg ×1 at 0.8050 0.9708 0.5082
Mg ×1 at 0.1109 0.8430 0.2570
Mg ×1 at 0.7912 0.8680 0.8462
Mg ×1 at 0.7370 0.1635 0.0923
Mg ×1 at 0.4056 0.5481 0.0275
Si ×1 at 0.9286 0.7574 0.0967
Si ×1 at 0.1240 0.3818 0.8768
Si ×1 at 0.4871 0.1468 0.3260
Si ×1 at 0.3154 0.8066 0.7635
Si ×1 at 0.2896 0.4301 0.2472
Si ×1 at 0.8516 0.2945 0.7794
Si ×1 at 0.8514 0.1918 0.3374
Si ×1 at 0.7576 0.6015 0.7051
Si ×1 at 0.0500 0.2979 0.1716
Si ×1 at 0.0346 0.0304 0.6615
Si ×1 at 0.1585 0.8865 0.9577
Si ×1 at 0.3228 0.0534 0.0552
Si ×1 at 0.5362 0.9049 0.1969
Si ×1 at 0.1676 0.5662 0.7207
Si ×1 at 0.5132 0.2169 0.9092
Si ×1 at 0.8485 0.5031 0.0408
Si ×1 at 0.7517 0.6488 0.5084
Si ×1 at 0.1587 0.6055 0.4239
Volume 264.2 Å³ per formula unit, formation energy 2.06 eV per formula unit

K4Mn3F12
Space group I4_1/amd (No. 141), 76 atoms in the conventional cell, origin choice 2
Cell: a = 8.280 Å, c = 16.267 Å
K ×16 at 0.2771 0.0000 0.0000
Mn ×4 at 0.0000 0.7500 0.1250
Mn ×8 at 0.0000 0.2500 0.1200
F ×8 at 0.5000 0.7500 0.0165
F ×8 at 0.5000 0.7500 0.2465
F ×16 at 0.5000 0.5292 0.1309
F ×16 at 0.0000 0.9983 0.1206
Volume 278.8 Å³ per formula unit, formation energy -56.80 eV per formula unit

CsSiSbO5
Space group Ama2 (No. 40), 128 atoms in the conventional cell
Cell: a = 19.624 Å, b = 10.114 Å, c = 10.114 Å
Cs ×8 at 0.3868 0.7501 0.7502
Cs ×4 at 0.0000 0.5000 1.0000
Cs ×4 at 0.7500 0.9976 0.9989
Si ×8 at 0.8305 0.6131 0.8868
Si ×8 at 0.8305 0.3867 0.1132
Sb ×8 at 0.9344 0.8759 0.8759
Sb ×8 at 0.9343 0.6240 0.6241
O ×8 at 0.8647 0.7472 0.9420
O ×8 at 0.8646 0.2526 0.0580
O ×8 at 0.3646 0.4421 0.7527
O ×8 at 0.3647 0.5581 0.2473
O ×8 at 0.9679 0.7499 0.7500
O ×4 at 0.7500 0.6368 0.8636
O ×4 at 0.7500 0.3635 0.1368
O ×8 at 0.8392 0.4999 1.0000
O ×8 at 0.0001 0.8014 0.9999
O ×4 at 0.5000 0.5000 0.6986
O ×4 at 0.5000 0.5000 0.3014
O ×8 at 0.8953 0.9999 1.0000
Volume 125.5 Å³ per formula unit, formation energy -19.31 eV per formula unit

NaErO2
Space group C2/c (No. 15), 32 atoms in the conventional cell
Cell: a = 6.577 Å, b = 13.075 Å, c = 5.871 Å, β = 122.96 °
Na ×4 at 0.0000 0.3199 0.2500
Na ×4 at 0.0000 0.5555 0.2500
Er ×4 at 0.5000 0.4326 0.7500
Er ×4 at 0.5000 0.6934 0.7500
O ×8 at 0.7058 0.4365 0.2082
O ×8 at 0.7295 0.6881 0.2098
Volume 53.0 Å³ per formula unit, formation energy -12.56 eV per formula unit

Nd2S3
Space group I-42d (No. 122), 80 atoms in the conventional cell
Cell: a = 8.467 Å, c = 25.334 Å
Nd ×16 at 0.7415 0.6373 0.2109
Nd ×8 at 0.5000 0.5000 0.6654
Nd ×8 at 0.8797 0.2500 0.6250
S ×16 at 0.1813 0.4271 0.6453
S ×16 at 0.5711 0.1758 0.6832
S ×16 at 0.6704 0.9197 0.4837
Volume 113.5 Å³ per formula unit, formation energy -12.01 eV per formula unit

AgIO3
Space group Pca2_1 (No. 29), 40 atoms in the conventional cell
Cell: a = 15.061 Å, b = 7.205 Å, c = 5.736 Å
Ag ×4 at 0.7969 0.1066 0.9989
Ag ×4 at 0.7924 0.6267 0.9888
I ×4 at 0.9118 0.3671 0.5972
I ×4 at 0.9106 0.8629 0.5188
O ×4 at 0.6952 0.8732 0.1749
O ×4 at 0.7075 0.3617 0.1423
O ×4 at 0.5652 0.5581 0.2941
O ×4 at 0.6190 0.6684 0.8324
O ×4 at 0.8935 0.0574 0.3234
O ×4 at 0.9373 0.1747 0.7928
Volume 77.8 Å³ per formula unit, formation energy -1.80 eV per formula unit

---

Polymorphs of Mg6ZrBi (±5 kJ/mol)

A) Amm2, 182.3 Å³ per formula unit, relative energy 0.0 kJ/mol
   Mg: 8 Mg at 3.10–3.44 Å, 2 Zr at 3.11–3.28 Å, 2 Bi at 3.21 Å
   Mg: 10 Mg at 3.13–3.21 Å, 2 Zr at 3.27 Å
   Mg: 8 Mg at 3.12–3.31 Å, 2 Zr at 3.16 Å, 2 Bi at 3.19 Å
   Mg: 10 Mg at 3.12–3.21 Å, 2 Bi at 3.27 Å
   Zr: 10 Mg at 3.11–3.28 Å, 2 Bi at 3.14 Å
   Bi: 2 Zr at 3.14 Å, 10 Mg at 3.19–3.27 Å

B) Amm2, 182.2 Å³ per formula unit, relative energy 1.2 kJ/mol
   Mg: 8 Mg at 3.04–3.19 Å, 2 Zr at 3.20–3.24 Å, 2 Bi at 3.22 Å
   Mg: 8 Mg at 2.96–3.33 Å, 2 Zr at 3.19 Å, 2 Bi at 3.25 Å
   Mg: 10 Mg at 3.08–3.22 Å, 2 Zr at 3.18 Å
   Mg: 10 Mg at 3.08–3.33 Å, 2 Bi at 3.21 Å
   Zr: 2 Bi at 3.08 Å, 10 Mg at 3.18–3.24 Å
   Bi: 2 Zr at 3.08 Å, 10 Mg at 3.21–3.25 Å